Crystal structures (calculated, from a machine-learned potential, ±5 kJ/mol per atom)

SiO2
Space group P6_222 (No. 180), 72 atoms in the conventional cell
Cell: a = 17.180 Å, c = 12.925 Å
Si ×6 at 0.4369 0.5631 0.8333; neighbours 4 O at 1.61–1.63 Å
Si ×12 at 0.2762 0.4397 0.9506; neighbours 4 O at 1.62–1.65 Å, 1 Si at 2.32 Å
Si ×6 at 0.0000 0.3797 0.1667; neighbours 4 O at 1.62 Å
O ×12 at 0.4319 0.1783 0.7420; neighbours 2 Si at 1.65 Å
O ×12 at 0.5295 0.5950 0.8982; neighbours 2 Si at 1.63 Å
O ×12 at 0.3629 0.0665 0.5737; neighbours 2 Si at 1.62 Å
O ×12 at 0.1812 0.6433 0.2481; neighbours 2 Si at 1.61 Å
Volume 137.6 Å³ per formula unit, formation energy -844 kJ/mol

---

Ba4Ni3Ge20
Space group Pm-3n (No. 223), 54 atoms in the conventional cell
Cell: a = 10.575 Å
Ba ×2 at 0.5000 0.5000 0.5000; neighbours 20 Ge at 3.35–3.64 Å
Ba ×6 at 0.7500 0.0000 0.5000; neighbours 20 Ge at 3.49–4.07 Å, 4 Ni at 3.74 Å, 2 Ba at 5.29 Å
Ni ×6 at 0.7500 0.5000 0.0000; neighbours 4 Ge at 2.32 Å, 4 Ba at 3.74 Å
Ge ×16 at 0.6831 0.6831 0.6831; neighbours 4 Ge at 2.45–2.51 Å, 4 Ba at 3.35–3.93 Å
Ge ×24 at 0.5000 0.8218 0.6221; neighbours 1 Ni at 2.32 Å, 3 Ge at 2.51–2.58 Å, 4 Ba at 3.49–4.07 Å
Volume 591.3 Å³ per formula unit, formation energy -837 kJ/mol
Same arrangement of atoms: Ba4Cu3Ge20, Ba4Au3Si20, Rb4Hg3Ge20, Ba4Cu3Si20

---

KSrPO4
Space group Pnma (No. 62), 28 atoms in the conventional cell
Cell: a = 7.303 Å, b = 5.518 Å, c = 9.573 Å
K ×4 at 0.1573 0.7500 0.0849; neighbours 11 O at 2.64–3.40 Å
Sr ×4 at 0.0038 0.2500 0.3034; neighbours 9 O at 2.55–2.99 Å
P ×4 at 0.7283 0.7500 0.0828; neighbours 4 O at 1.54 Å
O ×4 at 0.0182 0.7500 0.4234; neighbours 1 P at 1.54 Å, 3 Sr at 2.62–2.99 Å, 2 K at 2.64–3.40 Å
O ×8 at 0.2066 0.4791 0.8399; neighbours 1 P at 1.54 Å, 2 Sr at 2.55–2.61 Å, 3 K at 2.81–3.03 Å
O ×4 at 0.6936 0.2500 0.4327; neighbours 1 P at 1.55 Å, 2 Sr at 2.58–2.65 Å, 3 K at 2.78–2.95 Å
Volume 96.4 Å³ per formula unit, formation energy -2047 kJ/mol

---

Sr5Ca3Mn7TiO20
Space group P1 (No. 1), 144 atoms in the conventional cell
Cell: a = 10.728 Å, b = 10.799 Å, c = 17.725 Å, α = 72.29 °, β = 72.48 °, γ = 89.88 °
Sr: neighbours 9 O at 2.34–3.02 Å
Ca: neighbours 8 to 9 O at 2.24–3.14 Å
Ti: neighbours 6 O at 1.89–2.17 Å
Mn: neighbours 4 to 6 O at 1.82–2.41 Å
O: neighbours 0 to 2 Mn at 1.82–2.41 Å, 0 to 4 Ca at 2.24–3.14 Å, 0 to 4 Sr at 2.34–3.02 Å, 0 to 2 Ti at 1.89–2.17 Å
Volume 464.1 Å³ per formula unit, formation energy -9376 kJ/mol

---

Cu11Cr4O30
Space group P-1 (No. 2), 45 atoms in the conventional cell
Cell: a = 5.438 Å, b = 10.164 Å, c = 10.333 Å, α = 92.86 °, β = 103.43 °, γ = 94.14 °
Cr ×2 at 0.3046 0.1844 0.5600; neighbours 4 O at 1.60–1.82 Å
Cr ×2 at 0.0544 0.1984 0.0204; neighbours 4 O at 1.59–1.80 Å
Cu ×2 at 0.8112 0.5161 0.0851; neighbours 6 O at 1.85–2.34 Å
Cu ×2 at 0.3761 0.5014 0.2106; neighbours 6 O at 1.79–2.40 Å
Cu ×2 at 0.8897 0.0390 0.2558; neighbours 5 O at 1.79–2.40 Å
Cu ×1 at 0.5000 0.5000 0.5000; neighbours 6 O at 1.80–2.44 Å
Cu ×2 at 0.0599 0.4972 0.6393; neighbours 5 O at 1.85–2.39 Å
Cu ×2 at 0.3897 0.0386 0.2554; neighbours 5 O at 1.79–2.42 Å
O ×2 at 0.1939 0.5688 0.5066; neighbours 3 Cu at 1.85 Å
O ×2 at 0.6882 0.4302 0.2141; neighbours 3 Cu at 1.85–1.89 Å
O ×2 at 0.3473 0.0628 0.6843; neighbours 1 Cr at 1.82 Å, 2 Cu at 1.83 Å
O ×2 at 0.5018 0.1632 0.4692; neighbours 1 Cr at 1.60 Å, 1 Cu at 2.42 Å
O ×2 at 0.1210 0.1364 0.1836; neighbours 1 Cr at 1.80 Å, 2 Cu at 1.86 Å
O ×2 at 0.0751 0.5773 0.2274; neighbours 3 Cu at 1.85–1.90 Å
O ×2 at 0.6232 0.1302 0.1906; neighbours 2 Cu at 1.79 Å
O ×2 at 0.2275 0.8542 0.0536; neighbours 1 Cr at 1.59 Å
O ×2 at 0.0899 0.3683 0.0323; neighbours 1 Cr at 1.72 Å, 3 Cu at 1.87–2.40 Å
O ×2 at 0.4111 0.5799 0.0578; neighbours 3 Cu at 1.85–2.27 Å
O ×2 at 0.1524 0.9427 0.3139; neighbours 2 Cu at 1.79 Å
O ×2 at 0.0220 0.1636 0.4678; neighbours 1 Cr at 1.60 Å, 1 Cu at 2.40 Å
O ×2 at 0.3558 0.3348 0.6350; neighbours 1 Cr at 1.65 Å, 3 Cu at 2.39–2.44 Å
O ×2 at 0.3430 0.4053 0.3472; neighbours 2 Cu at 1.79 Å
O ×2 at 0.2401 0.1395 0.9391; neighbours 1 Cr at 1.59 Å
Volume 552.8 Å³ per formula unit, formation energy -3193 kJ/mol

---

Li2FeV3O8
Space group Cm (No. 8), 28 atoms in the conventional cell
Cell: a = 11.910 Å, b = 3.934 Å, c = 6.444 Å, β = 106.98 °
Li ×2 at 0.4398 0.5000 0.6519; neighbours 5 O at 1.97–2.06 Å
Li ×2 at 0.0585 0.0000 0.3548; neighbours 5 O at 1.97–2.08 Å
V ×2 at 0.2086 0.5000 0.2805; neighbours 6 O at 1.64–2.30 Å
V ×2 at 0.1070 0.5000 0.6914; neighbours 6 O at 1.91–2.04 Å
V ×2 at 0.3881 0.0000 0.2834; neighbours 6 O at 1.65–2.22 Å
Fe ×2 at 0.2893 0.0000 0.6984; neighbours 6 O at 1.94–2.19 Å
O ×2 at 0.3812 0.5000 0.3283; neighbours 3 V at 1.99 Å, 2 Li at 2.00–2.07 Å
O ×2 at 0.2698 0.5000 0.6531; neighbours 2 Fe at 1.99 Å, 2 V at 2.02–2.30 Å, 1 Li at 2.03 Å
O ×2 at 0.1543 0.5000 0.0150; neighbours 2 V at 1.64–2.00 Å
O ×2 at 0.0600 0.5000 0.3603; neighbours 3 V at 1.96–2.04 Å, 2 Li at 1.97 Å
O ×2 at 0.4411 0.0000 0.6430; neighbours 2 V at 1.91–2.22 Å, 1 Fe at 1.94 Å, 2 Li at 1.97 Å
O ×2 at 0.3537 0.0000 0.0156; neighbours 1 V at 1.65 Å, 1 Fe at 1.96 Å
O ×2 at 0.2311 0.0000 0.3425; neighbours 3 V at 2.01 Å, 1 Li at 2.08 Å, 1 Fe at 2.19 Å
O ×2 at 0.1172 0.0000 0.6819; neighbours 2 V at 1.97 Å, 2 Li at 2.02–2.06 Å, 1 Fe at 2.02 Å
Volume 144.4 Å³ per formula unit, formation energy -3155 kJ/mol